Relaxed crystal structure (computed, machine-learned potential, ±0.05 eV/atom)

### PdAuZn2
Space group P4/mmm (No. 123), 4 atoms in the conventional cell
Cell: a = 3.114 Å, c = 6.008 Å
Zn ×2 at 0.0000 0.0000 0.2619; neighbours 4 Pd at 2.63 Å, 4 Au at 2.71 Å, 1 Zn at 2.86 Å
Pd ×1 at 0.5000 0.5000 0.5000; neighbours 8 Zn at 2.63 Å, 2 Au at 3.00 Å, 4 Pd at 3.11 Å
Au ×1 at 0.5000 0.5000 0.0000; neighbours 8 Zn at 2.71 Å, 2 Pd at 3.00 Å, 4 Au at 3.11 Å
Volume 58.2 Å³ per formula unit, formation energy -0.458 eV/atom
Same arrangement of atoms: ZrNi2In